Mixtures of solids and their lowest-energy products at 0 K (calculated, from a machine-learned potential)

HoBr3 + Au: no products of lower energy found
LiCl + ReCl4: no products of lower energy found

---

Crystal structures of HoH9C5N2O8 (±4 kcal/mol)

1) C222_1, 254.9 Å³ per formula unit, relative energy 0.0 kcal/mol; a = 6.608 Å, b = 18.393 Å, c = 8.390 Å
   Ho: 8 O at 2.28–2.39 Å
   H: 0 to 1 C at 1.09 Å, 0 to 1 N at 1.02 Å
   C: 1 H at 1.09 Å, 0 to 2 O at 1.25 Å, 0 to 2 N at 1.31 Å
   N: 2 H at 1.02 Å, 1 C at 1.31 Å
   O: 1 C at 1.25 Å, 1 Ho at 2.28–2.39 Å

2) C2, 241.9 Å³ per formula unit, relative energy 3.2 kcal/mol; a = 11.253 Å, b = 7.006 Å, c = 6.485 Å, β = 108.9 °
   Ho: 8 O at 2.29–2.40 Å
   H: 0 to 1 N at 1.01 Å, 0 to 1 C at 1.09 Å
   C: 1 H at 1.09 Å, 1 to 2 O at 1.25–1.26 Å, 0 to 1 N at 1.31 Å
   N: 2 H at 1.01 Å, 1 C at 1.31 Å
   O: 1 C at 1.25–1.26 Å, 1 Ho at 2.29–2.40 Å